Crystal structures (computed, ±0.07 eV/atom)

### Ba2MgCu4YO8
Space group Pm (No. 6), 16 atoms in the conventional cell
Cell: a = 3.864 Å, b = 3.940 Å, c = 14.291 Å, β = 96.54 °
Ba ×1; neighbours 6 O at 2.62–2.71 Å
Ba ×1; neighbours 10 O at 2.75–3.09 Å
Y ×1; neighbours 8 O at 2.30–2.60 Å
Mg ×1; neighbours 4 O at 1.99–2.10 Å
Cu ×1; neighbours 5 O at 1.96–2.22 Å
Cu ×1; neighbours 4 O at 1.93–1.97 Å
Cu ×1; neighbours 4 O at 1.86–2.09 Å
Cu ×1; neighbours 4 O at 1.90–2.02 Å
O ×1; neighbours 2 Cu at 1.86–2.22 Å, 4 Ba at 2.75–2.78 Å
O ×1; neighbours 1 Cu at 2.02 Å, 2 Mg at 2.10 Å, 2 Ba at 2.69–2.71 Å
O ×1; neighbours 2 Cu at 1.98 Å, 2 Y at 2.33 Å, 2 Ba at 2.98–2.99 Å
O ×1; neighbours 2 Cu at 1.97 Å, 2 Y at 2.48 Å, 2 Ba at 2.69 Å
O ×1; neighbours 2 Cu at 1.96 Å, 2 Y at 2.30 Å, 2 Ba at 3.09 Å
O ×1; neighbours 2 Cu at 1.93 Å, 2 Y at 2.60 Å, 2 Ba at 2.62 Å
O ×1; neighbours 3 Cu at 1.90–1.98 Å, 2 Ba at 2.87–3.00 Å
O ×1; neighbours 2 Mg at 1.99–2.02 Å, 3 Cu at 2.00–2.09 Å
Volume 216.2 Å³ per formula unit, formation energy −1.980 eV/atom

### Ba2SnS4O11
Space group P-1 (No. 2), 36 atoms in the conventional cell
Cell: a = 4.644 Å, b = 6.859 Å, c = 19.868 Å, α = 99.03 °, β = 91.65 °, γ = 108.78 °
Ba ×2; neighbours 8 O at 2.53–2.99 Å
Ba ×2; neighbours 11 O at 2.77–3.21 Å
Sn ×2; neighbours 4 O at 2.15–2.86 Å
S ×2; neighbours 2 O at 1.50 Å, 1 S at 2.28 Å
S ×2; neighbours 3 O at 1.49–1.59 Å
S ×2; neighbours 4 O at 1.45–1.51 Å
S ×2; neighbours 2 O at 1.51–1.54 Å, 1 S at 2.28 Å
O ×2; neighbours 1 S at 1.54 Å, 1 Sn at 2.28 Å, 1 Ba at 2.88 Å
O ×2; neighbours 1 S at 1.51 Å, 2 Ba at 2.70–2.86 Å
O ×2; neighbours 1 S at 1.59 Å, 1 Sn at 2.15 Å, 1 Ba at 2.79 Å
O ×2; neighbours 1 S at 1.51 Å, 1 Sn at 2.27 Å, 1 Ba at 3.00 Å
O ×2; neighbours 1 S at 1.51 Å, 2 Ba at 2.75–2.86 Å
O ×2; neighbours 1 S at 1.45 Å, 2 Ba at 2.82–3.07 Å
O ×2; neighbours 1 S at 1.49 Å, 1 Ba at 2.53 Å
O ×2; neighbours 1 S at 1.50 Å, 2 Ba at 2.73–2.99 Å
O ×2; neighbours 1 S at 1.47 Å, 3 Ba at 2.77–3.21 Å
O ×2; neighbours 1 S at 1.52 Å, 2 Ba at 2.83 Å
O ×2; neighbours 1 S at 1.48 Å, 2 Ba at 2.81–2.84 Å, 1 Sn at 2.86 Å
Volume 294.8 Å³ per formula unit, formation energy −1.921 eV/atom

### UFeAl
Space group Amm2 (No. 38), 24 atoms in the conventional cell
Cell: a = 8.152 Å, b = 5.229 Å, c = 9.285 Å
U ×4; neighbours 5 Fe at 2.97–3.01 Å, 4 U at 2.98–3.44 Å, 7 Al at 3.03–3.15 Å
U ×4; neighbours 4 U at 2.66–3.44 Å, 7 Fe at 2.93–3.10 Å, 5 Al at 3.06–3.16 Å
Al ×4; neighbours 4 Fe at 2.51–2.63 Å, 2 Al at 2.64 Å, 6 U at 3.06–3.16 Å
Al ×4; neighbours 4 Al at 2.54–2.69 Å, 2 Fe at 2.60–2.73 Å, 6 U at 3.03–3.14 Å
Fe ×2; neighbours 6 Al at 2.60–2.73 Å, 6 U at 3.01–3.10 Å
Fe ×4; neighbours 4 Fe at 2.47–2.76 Å, 2 Al at 2.51 Å, 6 U at 2.95–3.01 Å
Fe ×2; neighbours 2 Al at 2.53 Å, 4 Fe at 2.60–2.73 Å, 6 U at 2.93–2.98 Å
Volume 49.5 Å³ per formula unit, formation energy −0.204 eV/atom

### BaC2
Space group Pnma (No. 62), 24 atoms in the conventional cell
Cell: a = 7.605 Å, b = 5.487 Å, c = 9.609 Å
Ba ×4; neighbours 9 C at 2.83–3.35 Å, 10 Ba at 3.63–4.47 Å
Ba ×4; neighbours 10 C at 2.83–3.01 Å, 10 Ba at 3.63–4.81 Å
C ×4; neighbours 3 C at 1.56 Å, 4 Ba at 2.83–3.03 Å
C ×4; neighbours 3 C at 1.56 Å, 5 Ba at 2.87–3.35 Å
C ×8; neighbours 3 C at 1.56 Å, 5 Ba at 2.83–3.07 Å
Volume 50.1 Å³ per formula unit, formation energy 0.251 eV/atom

---

Crystal structures (±5 kJ/mol per atom)

Rb3SmCl6
Space group C2/c (No. 15), 80 atoms in the conventional cell
Cell: a = 25.611 Å, b = 7.890 Å, c = 12.739 Å, β = 99.24 °
Rb ×8 at 0.5527 0.7450 0.4375; neighbours 9 Cl at 3.32–4.17 Å
Rb ×8 at 0.6543 0.8173 0.1454; neighbours 8 Cl at 3.15–3.65 Å
Rb ×8 at 0.8380 0.8169 0.1967; neighbours 8 Cl at 3.22–3.70 Å
Sm ×4 at 0.5000 0.2990 0.2500; neighbours 6 Cl at 2.65–2.70 Å
Sm ×4 at 0.7500 0.7500 0.5000; neighbours 6 Cl at 2.67–2.70 Å
Cl ×8 at 0.6690 0.9562 0.4222; neighbours 1 Sm at 2.70 Å, 4 Rb at 3.22–3.65 Å
Cl ×8 at 0.9364 0.5737 0.3231; neighbours 1 Sm at 2.68 Å, 4 Rb at 3.15–4.04 Å
Cl ×8 at 0.8259 0.9660 0.4668; neighbours 1 Sm at 2.67 Å, 4 Rb at 3.20–3.70 Å
Cl ×8 at 0.9367 0.9441 0.7912; neighbours 1 Sm at 2.70 Å, 5 Rb at 3.23–4.17 Å
Cl ×8 at 0.9438 0.7885 0.0561; neighbours 1 Sm at 2.65 Å, 4 Rb at 3.39–3.60 Å
Cl ×8 at 0.7503 0.6110 0.3060; neighbours 1 Sm at 2.70 Å, 4 Rb at 3.24–3.36 Å
Volume 317.6 Å³ per formula unit, formation energy -2374 kJ/mol

MgLaCrBiO6
Space group Pc (No. 7), 20 atoms in the conventional cell
Cell: a = 5.281 Å, b = 7.513 Å, c = 8.668 Å, β = 123.76 °
La ×2 at 0.7358 0.1435 0.7649; neighbours 7 O at 2.31–2.98 Å
Mg ×2 at 0.3163 0.7626 0.8078; neighbours 5 O at 1.93–2.20 Å
Cr ×2 at 0.9632 0.2555 0.4809; neighbours 5 O at 1.77–2.04 Å
Bi ×2 at 0.4906 0.3679 0.0315; neighbours 5 O at 2.06–2.82 Å
O ×2 at 0.1631 0.7474 0.2300; neighbours 1 Cr at 1.80 Å, 1 Bi at 2.36 Å, 2 La at 2.57–2.98 Å
O ×2 at 0.6775 0.5842 0.8456; neighbours 1 Cr at 1.77 Å, 1 Mg at 2.20 Å, 2 Bi at 2.35–2.82 Å
O ×2 at 0.3300 0.3773 0.5070; neighbours 1 Mg at 1.99 Å, 1 Cr at 2.04 Å, 1 Bi at 2.06 Å, 1 La at 2.71 Å
O ×2 at 0.6702 0.9172 0.9596; neighbours 1 Cr at 1.95 Å, 1 Mg at 1.96 Å, 2 La at 2.51–2.55 Å
O ×2 at 0.1529 0.7527 0.5460; neighbours 1 Mg at 1.93 Å, 1 Bi at 2.07 Å, 1 La at 2.33 Å
O ×2 at 0.0004 0.1207 0.3266; neighbours 1 Cr at 1.77 Å, 1 Mg at 1.97 Å, 1 La at 2.31 Å
Volume 142.9 Å³ per formula unit, formation energy -2316 kJ/mol

SrZr7N10
Space group Pc (No. 7), 36 atoms in the conventional cell
Cell: a = 6.608 Å, b = 6.645 Å, c = 13.680 Å, β = 92.03 °
Sr ×2 at 0.1169 0.9336 0.6172; neighbours 5 N at 2.39–3.08 Å
Zr ×2 at 0.4027 0.9466 0.8286; neighbours 5 N at 1.99–2.55 Å
Zr ×2 at 0.5937 0.0479 0.0377; neighbours 5 N at 1.98–2.58 Å
Zr ×2 at 0.8782 0.5839 0.0789; neighbours 5 N at 1.94–2.27 Å
Zr ×2 at 0.3044 0.5874 0.9870; neighbours 5 N at 2.01–2.23 Å
Zr ×2 at 0.1159 0.3989 0.7869; neighbours 5 N at 1.96–2.27 Å
Zr ×2 at 0.6928 0.4062 0.8791; neighbours 5 N at 1.96–2.25 Å
Zr ×2 at 0.5005 0.5796 0.6843; neighbours 5 N at 1.96–2.19 Å
N ×2 at 0.1644 0.1080 0.7831; neighbours 2 Zr at 1.96–1.99 Å, 1 Sr at 2.56 Å
N ×2 at 0.3442 0.8867 0.9862; neighbours 3 Zr at 2.01–2.24 Å, 1 Sr at 2.66 Å
N ×2 at 0.6308 0.1178 0.8868; neighbours 3 Zr at 1.96–2.14 Å
N ×2 at 0.8312 0.8710 0.0630; neighbours 2 Zr at 1.94–1.98 Å, 1 Sr at 2.39 Å
N ×2 at 0.7988 0.4653 0.7320; neighbours 4 Zr at 2.19–2.24 Å
N ×2 at 0.4842 0.8747 0.6800; neighbours 3 Zr at 1.96–2.18 Å, 1 Sr at 2.58 Å
N ×2 at 0.1987 0.5213 0.1348; neighbours 4 Zr at 2.19–2.26 Å, 1 Sr at 3.08 Å
N ×2 at 0.0036 0.4775 0.9357; neighbours 4 Zr at 2.21–2.27 Å
N ×2 at 0.4026 0.5637 0.8356; neighbours 5 Zr at 2.19–2.55 Å
N ×2 at 0.5940 0.4357 0.0326; neighbours 5 Zr at 2.19–2.58 Å
Volume 300.1 Å³ per formula unit, formation energy -2446 kJ/mol

Li2PmGe
Space group Fm-3m (No. 225), 16 atoms in the conventional cell
Cell: a = 6.512 Å
Li ×8 at 0.7500 0.2500 0.2500; neighbours 4 Ge at 2.82 Å, 4 Pm at 2.82 Å
Pm ×4 at 0.5000 0.5000 0.5000; neighbours 8 Li at 2.82 Å, 6 Ge at 3.26 Å, 12 Pm at 4.60 Å
Ge ×4 at 0.0000 0.0000 0.0000; neighbours 8 Li at 2.82 Å, 6 Pm at 3.26 Å
Volume 69.0 Å³ per formula unit, formation energy -162 kJ/mol
Same arrangement of atoms: Be2TiIr